# Relaxed crystal structures (computed, from a machine-learned potential, ±5 kJ/mol per atom)

Li4Cr2H3P4O16
Space group P1 (No. 1), 29 atoms in the conventional cell
Cell: a = 4.876 Å, b = 7.497 Å, c = 8.178 Å, α = 88.20 °, β = 88.06 °, γ = 74.97 °
Li ×1 at 0.0991 0.3208 0.3578; neighbours 5 O at 1.94–2.44 Å
Li ×1 at 0.3767 0.1635 0.8679; neighbours 5 O at 1.86–2.48 Å
Li ×1 at 0.6000 0.8365 0.1229; neighbours 5 O at 1.86–2.35 Å
Li ×1 at 0.9342 0.6819 0.6382; neighbours 5 O at 1.91–2.34 Å
Cr ×1 at 0.9959 0.5008 0.9987; neighbours 6 O at 1.95–2.02 Å
Cr ×1 at 0.4951 0.9949 0.5004; neighbours 6 O at 2.02–2.37 Å
P ×1 at 0.1141 0.7332 0.3244; neighbours 4 O at 1.49–1.61 Å
P ×1 at 0.3748 0.7615 0.8501; neighbours 4 O at 1.52–1.55 Å
P ×1 at 0.6200 0.2404 0.1524; neighbours 4 O at 1.51–1.58 Å
P ×1 at 0.8732 0.2641 0.6710; neighbours 4 O at 1.49–1.62 Å
H ×1 at 0.9512 0.0218 0.0124; neighbours 1 O at 1.01 Å
H ×1 at 0.4375 0.4962 0.4298; neighbours 1 O at 0.97 Å
H ×1 at 0.6075 0.5549 0.6235; neighbours 1 O at 0.99 Å
O ×1 at 0.1065 0.1669 0.5537; neighbours 1 P at 1.51 Å, 1 Li at 1.94 Å, 1 Cr at 2.04 Å
O ×1 at 0.9904 0.6817 0.1697; neighbours 1 P at 1.52 Å, 1 Cr at 1.97 Å, 1 Li at 2.00 Å
O ×1 at 0.1484 0.6521 0.8330; neighbours 1 P at 1.55 Å, 1 Li at 1.91 Å, 1 Cr at 1.99 Å
O ×1 at 0.2323 0.5397 0.4227; neighbours 1 H at 0.97 Å, 1 P at 1.61 Å, 2 Li at 2.01–2.34 Å
O ×1 at 0.3818 0.3403 0.0412; neighbours 1 P at 1.52 Å, 1 Li at 1.98 Å, 1 Cr at 1.99 Å
O ×1 at 0.5034 0.1936 0.3169; neighbours 1 P at 1.51 Å, 1 Li at 1.98 Å, 1 Cr at 2.09 Å
O ×1 at 0.2533 0.9483 0.9259; neighbours 1 P at 1.52 Å, 2 Li at 1.90–2.35 Å
O ×1 at 0.3497 0.8250 0.2966; neighbours 1 P at 1.49 Å, 1 Li at 1.86 Å, 1 Cr at 2.36 Å
O ×1 at 0.6492 0.1631 0.7035; neighbours 1 P at 1.49 Å, 1 Li at 1.86 Å, 1 Cr at 2.37 Å
O ×1 at 0.7570 0.0504 0.0675; neighbours 1 H at 1.01 Å, 1 P at 1.58 Å, 2 Li at 1.98–2.48 Å
O ×1 at 0.4998 0.7800 0.6763; neighbours 1 P at 1.54 Å, 1 Li at 2.07 Å, 1 Cr at 2.12 Å
O ×1 at 0.6127 0.6513 0.9591; neighbours 1 P at 1.53 Å, 1 Li at 1.95 Å, 1 Cr at 1.95 Å
O ×1 at 0.7430 0.4527 0.5673; neighbours 1 H at 0.99 Å, 1 P at 1.62 Å, 2 Li at 2.26–2.44 Å
O ×1 at 0.8466 0.3461 0.1692; neighbours 1 P at 1.53 Å, 1 Li at 1.98 Å, 1 Cr at 2.02 Å
O ×1 at 0.9908 0.3227 0.8255; neighbours 1 P at 1.53 Å, 1 Cr at 1.98 Å, 1 Li at 1.98 Å
O ×1 at 0.8844 0.8335 0.4424; neighbours 1 P at 1.51 Å, 1 Li at 1.92 Å, 1 Cr at 2.02 Å
Volume 288.5 Å³ per formula unit, formation energy -6514 kJ/mol

---

Li3CrVH2P2O10
Space group P1 (No. 1), 19 atoms in the conventional cell
Cell: a = 5.567 Å, b = 5.938 Å, c = 6.849 Å, α = 82.23 °, β = 72.91 °, γ = 86.77 °
Li ×1 at 0.7532 0.4084 0.7603; neighbours 4 O at 1.96–2.40 Å
Li ×1 at 0.2348 0.6422 0.1580; neighbours 4 O at 1.92–2.00 Å
Li ×1 at 0.5773 0.9625 0.1846; neighbours 5 O at 1.97–2.24 Å
V ×1 at 0.9353 0.9791 0.5061; neighbours 4 O at 1.64–2.02 Å
Cr ×1 at 0.1268 0.1395 0.9067; neighbours 5 O at 1.91–1.96 Å
P ×1 at 0.7196 0.4508 0.2000; neighbours 1 H at 1.39 Å, 3 O at 1.49–1.58 Å
P ×1 at 0.2287 0.6608 0.7272; neighbours 1 H at 1.38 Å, 3 O at 1.53 Å
H ×1 at 0.5191 0.3448 0.3518; neighbours 1 P at 1.39 Å
H ×1 at 0.4272 0.7398 0.5613; neighbours 1 P at 1.38 Å
O ×1 at 0.9844 0.1542 0.6767; neighbours 1 V at 1.75 Å, 1 Cr at 1.95 Å, 1 Li at 1.96 Å
O ×1 at 0.6723 0.9877 0.4427; neighbours 1 V at 1.64 Å, 1 Li at 2.01 Å
O ×1 at 0.3092 0.4217 0.8012; neighbours 1 P at 1.53 Å, 1 Cr at 1.95 Å, 1 Li at 2.40 Å
O ×1 at 0.2829 0.1251 0.1219; neighbours 1 O at 1.47 Å, 1 Cr at 1.91 Å, 1 Li at 1.98 Å
O ×1 at 0.8058 0.2723 0.0397; neighbours 1 P at 1.58 Å, 1 Cr at 1.93 Å, 2 Li at 2.07–2.24 Å
O ×1 at 0.1998 0.8131 0.8966; neighbours 1 P at 1.53 Å, 1 Cr at 1.96 Å, 1 Li at 1.99 Å
O ×1 at 0.6077 0.6562 0.0989; neighbours 1 P at 1.51 Å, 2 Li at 1.97–2.00 Å
O ×1 at 0.9227 0.4925 0.2925; neighbours 1 P at 1.49 Å, 1 Li at 1.92 Å
O ×1 at 0.9933 0.6718 0.6534; neighbours 1 P at 1.53 Å, 1 V at 2.02 Å, 1 Li at 2.03 Å
O ×1 at 0.2040 0.9266 0.2786; neighbours 1 O at 1.47 Å, 1 V at 1.86 Å, 2 Li at 1.96–2.00 Å
Volume 214.4 Å³ per formula unit, formation energy -3534 kJ/mol

---

LiCrVH2P2O10
Space group P-1 (No. 2), 34 atoms in the conventional cell
Cell: a = 5.181 Å, b = 7.240 Å, c = 10.017 Å, α = 103.20 °, β = 99.31 °, γ = 106.42 °
Li ×2 at 0.3086 0.1645 0.2730; neighbours 4 O at 1.89–1.96 Å
V ×2 at 0.7484 0.7423 0.2496; neighbours 6 O at 1.84–2.01 Å
Cr ×1 at 0.0000 0.0000 0.0000; neighbours 6 O at 1.94–1.99 Å
Cr ×1 at 0.5000 0.5000 0.5000; neighbours 6 O at 1.95–1.97 Å
P ×2 at 0.6194 0.2855 0.0531; neighbours 4 O at 1.51–1.56 Å
P ×2 at 0.8761 0.2109 0.4461; neighbours 4 O at 1.52 Å
H ×2 at 0.1653 0.8234 0.1574; neighbours 1 O at 0.98 Å
H ×2 at 0.3121 0.6338 0.3183; neighbours 1 O at 0.98 Å
O ×2 at 0.8094 0.1708 0.0892; neighbours 1 P at 1.51 Å, 1 Cr at 1.94 Å
O ×2 at 0.3499 0.2168 0.0985; neighbours 1 P at 1.52 Å, 1 Li at 1.90 Å, 1 Cr at 1.96 Å
O ×2 at 0.4383 0.7366 0.1068; neighbours 1 P at 1.54 Å, 1 V at 1.95 Å
O ×2 at 0.7681 0.5123 0.1346; neighbours 1 P at 1.56 Å, 1 V at 1.84 Å
O ×2 at 0.7452 0.9862 0.3652; neighbours 1 P at 1.54 Å, 1 V at 1.88 Å
O ×2 at 0.0371 0.8995 0.1691; neighbours 1 H at 0.98 Å, 1 Li at 1.96 Å, 1 Cr at 1.99 Å, 1 V at 2.01 Å
O ×2 at 0.1427 0.2954 0.4019; neighbours 1 P at 1.52 Å, 1 Li at 1.89 Å, 1 Cr at 1.95 Å
O ×2 at 0.4836 0.6023 0.3342; neighbours 1 H at 0.98 Å, 1 V at 1.90 Å, 1 Cr at 1.97 Å
O ×2 at 0.6624 0.3091 0.4055; neighbours 1 P at 1.53 Å, 1 Li at 1.93 Å, 1 Cr at 1.96 Å
O ×2 at 0.0629 0.7547 0.3932; neighbours 1 P at 1.54 Å, 1 V at 1.96 Å
Volume 170.2 Å³ per formula unit, formation energy -3766 kJ/mol

---

LiCrVH2P2O10
Space group P1 (No. 1), 17 atoms in the conventional cell
Cell: a = 5.502 Å, b = 6.031 Å, c = 7.871 Å, α = 112.45 °, β = 96.05 °, γ = 106.89 °
Li ×1 at 0.0625 0.9273 0.8889; neighbours 4 O at 1.81–2.21 Å
V ×1 at 0.3093 0.1275 0.3390; neighbours 5 O at 1.68–1.95 Å
Cr ×1 at 0.2111 0.4839 0.1365; neighbours 5 O at 1.94–2.02 Å
P ×1 at 0.0733 0.3420 0.7143; neighbours 1 H at 1.39 Å, 3 O at 1.48–1.55 Å
P ×1 at 0.6625 0.5239 0.2424; neighbours 1 H at 1.42 Å, 2 O at 1.53–1.58 Å
H ×1 at 0.8211 0.1735 0.6102; neighbours 1 P at 1.39 Å
H ×1 at 0.8015 0.7767 0.3858; neighbours 1 P at 1.42 Å
O ×1 at 0.3409 0.8281 0.3661; neighbours 1 O at 1.51 Å, 1 V at 1.95 Å, 1 Cr at 2.02 Å
O ×1 at 0.2515 0.2873 0.5775; neighbours 1 P at 1.54 Å, 1 V at 1.86 Å
O ×1 at 0.1219 0.1593 0.1731; neighbours 1 V at 1.68 Å, 1 Cr at 2.01 Å, 1 Li at 2.06 Å
O ×1 at 0.6380 0.8313 0.7855; neighbours 1 O at 1.20 Å, 1 Li at 2.21 Å
O ×1 at 0.0840 0.6116 0.7945; neighbours 1 P at 1.48 Å, 1 Li at 1.81 Å
O ×1 at 0.8443 0.4704 0.1104; neighbours 1 P at 1.53 Å, 1 Cr at 1.98 Å
O ×1 at 0.4017 0.8379 0.1864; neighbours 1 O at 1.51 Å, 1 Cr at 1.94 Å, 1 V at 1.95 Å
O ×1 at 0.1454 0.2551 0.8684; neighbours 1 P at 1.55 Å, 1 Cr at 1.95 Å, 1 Li at 1.97 Å
O ×1 at 0.6332 0.3621 0.3621; neighbours 1 P at 1.58 Å, 1 V at 1.87 Å
O ×1 at 0.5270 0.9750 0.7815; neighbours 1 O at 1.20 Å
Volume 223.9 Å³ per formula unit, formation energy -2415 kJ/mol